HoNiAs polymorphs (computed, ±1.9 kJ/mol)

A) P6_3/mmc, 52.9 Å³ per formula unit, energy above the lowest 0.0 kJ/mol; a = 4.038 Å, c = 14.990 Å
   Ho (0.000, 0.000, 0.750): 6 Ni at 2.92 Å, 6 As at 3.03 Å, 8 Ho at 3.75–4.04 Å
   Ho (0.000, 0.000, 0.500): 6 As at 2.95 Å, 6 Ni at 3.07 Å, 8 Ho at 3.75–4.04 Å
   Ni (0.667, 0.333, 0.633): 3 As at 2.34 Å, 6 Ho at 2.92–3.07 Å
   As (0.667, 0.333, 0.121): 3 Ni at 2.34 Å, 6 Ho at 2.95–3.03 Å

B) P-6m2, 53.3 Å³ per formula unit, energy above the lowest 3.1 kJ/mol; a = 4.018 Å, c = 3.814 Å
   Ho (0.000, 0.000, 0.000): 6 As at 3.00 Å, 6 Ni at 3.00 Å, 8 Ho at 3.81–4.02 Å
   Ni (0.667, 0.333, 0.500): 3 As at 2.32 Å, 6 Ho at 3.00 Å
   As (0.333, 0.667, 0.500): 3 Ni at 2.32 Å, 6 Ho at 3.00 Å